Polymorphs of Ag2MgSb2O6 (calculated, machine-learned potential, ±7 meV/atom)

A) P1, 155.0 Å³ per formula unit, energy above the lowest 0 meV/atom; a = 5.290 Å, b = 5.500 Å, c = 6.208 Å, α = 78.5 °, β = 69.0 °, γ = 67.2 °
   Mg: 5 O at 2.01–2.08 Å
   Ag: 2 to 4 O at 2.08–2.63 Å
   Sb: 4 to 6 O at 1.92–2.17 Å
   O: 1 to 2 Sb at 1.92–2.17 Å, 0 to 1 Mg at 2.01–2.08 Å, 0 to 2 Ag at 2.08–2.63 Å

B) P1, 169.3 Å³ per formula unit, energy above the lowest 27 meV/atom; a = 5.533 Å, b = 5.636 Å, c = 6.442 Å, α = 79.3 °, β = 75.4 °, γ = 60.8 °
   Mg: 6 O at 2.04–2.33 Å
   Ag: 2 O at 2.06–2.11 Å
   Sb: 4 to 6 O at 1.95–2.43 Å
   O: 1 to 2 Sb at 1.95–2.43 Å, 0 to 1 Ag at 2.06–2.11 Å, 1 Mg at 2.04–2.33 Å


Polymorphs of Ag2NiSn3S8 (±2 kcal/mol)

1) R-3m, 291.1 Å³ per formula unit, relative energy 0.0 kcal/mol; a = 7.513 Å, c = 17.864 Å
   Ni: 6 S at 2.44 Å
   Ag: 4 S at 2.45–2.59 Å
   Sn: 6 S at 2.54–2.60 Å
   S: 0 to 1 Ni at 2.44 Å, 1 Ag at 2.45–2.59 Å, 2 to 3 Sn at 2.54–2.60 Å
2) P1, 318.8 Å³ per formula unit, relative energy 82.8 kcal/mol; a = 7.034 Å, b = 7.254 Å, c = 7.772 Å, α = 65.2 °, β = 63.3 °, γ = 72.9 °
   Ni: 4 S at 2.16–2.18 Å
   Ag: 2 to 4 S at 2.36–3.23 Å
   Sn: 5 to 6 S at 2.42–3.41 Å
   S: 0 to 2 Ag at 2.36–3.23 Å, 1 to 3 Sn at 2.42–3.41 Å, 0 to 1 S at 2.08 Å, 0 to 1 Ni at 2.16–2.18 Å


Polymorphs of Ag2O (±7 meV/atom)

a) Pn-3m, 52.9 Å³ per formula unit, relative energy 0 meV/atom
   Ag: 2 O at 2.05 Å
   O: 4 Ag at 2.05 Å

b) P-3m1, 41.8 Å³ per formula unit, relative energy 145 meV/atom
   Ag: 3 O at 2.30 Å
   O: 6 Ag at 2.30 Å

c) Ibam, 48.7 Å³ per formula unit, relative energy 19 meV/atom
   Ag: 2 to 4 O at 2.07–2.37 Å
   O: 5 Ag at 2.07–2.37 Å

d) Cm, 49.4 Å³ per formula unit, relative energy 82 meV/atom
   Ag: 2 to 4 O at 2.05–2.66 Å
   O: 5 to 6 Ag at 2.05–2.66 Å